## Crystal structure (computed, machine-learned potential, ±0.05 eV per atom)

Er3AlN
Space group Pm-3m (No. 221), 5 atoms in the conventional cell
Cell: a = 4.689 Å
Er ×3 at 0.0000 0.0000 0.5000
Al ×1 at 0.5000 0.5000 0.5000
N ×1 at 0.0000 0.0000 0.0000
Volume 103.1 Å³ per formula unit, formation energy -5.05 eV per formula unit
Same arrangement of atoms: Pt3PbC, Mn3ZnC, AuV3N, AlTi3N